# Crystal structure (computed, ±0.03 eV/atom)

### MgMo2W2Te2Se4S2
Space group Cm (No. 8), 26 atoms in the conventional cell
Cell: a = 5.708 Å, b = 3.296 Å, c = 28.889 Å, β = 93.81 °
Mg ×2 at 0.4875 0.0000 0.1139; neighbours 1 Se at 2.83 Å, 1 Te at 3.12 Å
Te ×2 at 0.5220 0.0000 0.2221; neighbours 3 W at 2.68 Å, 1 Mg at 3.12 Å, 6 Te at 3.30 Å
Te ×2 at 0.5662 0.0000 0.3535; neighbours 3 W at 2.69 Å, 6 Te at 3.30 Å
Mo ×2 at 0.2716 0.5000 0.9579; neighbours 6 Se at 2.53 Å
Mo ×2 at 0.8656 0.5000 0.7348; neighbours 6 Se at 2.52 Å
W ×2 at 0.6210 0.0000 0.5179; neighbours 6 S at 2.44 Å
W ×2 at 0.2107 0.0000 0.2877; neighbours 6 Te at 2.68 Å, 6 W at 3.30 Å
Se ×2 at 0.6796 0.0000 0.6773; neighbours 3 Mo at 2.52 Å
Se ×2 at 0.4577 0.0000 0.0156; neighbours 3 Mo at 2.53 Å, 1 Mg at 2.83 Å
Se ×2 at 0.9188 0.5000 0.9003; neighbours 3 Mo at 2.53 Å
Se ×2 at 0.2183 0.5000 0.7923; neighbours 3 Mo at 2.52 Å
S ×2 at 0.3055 0.0000 0.5707; neighbours 3 W at 2.44 Å
S ×2 at 0.2698 0.0000 0.4651; neighbours 3 W at 2.44 Å
Volume 271.1 Å³ per formula unit, formation energy -0.532 eV/atom

---

# Crystal structures

MgMoW2Te2Se2S2
Space group P1 (No. 1), 10 atoms in the conventional cell
Cell: a = 3.313 Å, b = 3.313 Å, c = 33.074 Å, α = 87.83 °, β = 87.76 °, γ = 60.00 °
Mg ×1 at 0.2603 0.1880 0.2301; neighbours 1 S at 2.71 Å, 1 Se at 2.82 Å
Te ×1 at 0.8560 0.7907 0.5141; neighbours 3 W at 2.69 Å
Te ×1 at 0.8253 0.7629 0.6283; neighbours 3 W at 2.68 Å
Mo ×1 at 0.8918 0.8262 0.3656; neighbours 6 Se at 2.53 Å
W ×1 at 0.6301 0.5517 0.1023; neighbours 6 S at 2.43 Å
W ×1 at 0.1740 0.1102 0.5713; neighbours 6 Te at 2.68 Å, 6 W at 3.31 Å
Se ×1 at 0.2117 0.1474 0.4157; neighbours 3 Mo at 2.53 Å
Se ×1 at 0.2386 0.1718 0.3155; neighbours 3 Mo at 2.53 Å, 1 Mg at 2.82 Å
S ×1 at 0.3090 0.2294 0.0568; neighbours 3 W at 2.43 Å
S ×1 at 0.2844 0.2072 0.1481; neighbours 3 W at 2.44 Å, 1 Mg at 2.71 Å
Volume 314.1 Å³ per formula unit, formation energy -0.446 eV/atom

MgMo2WTe2Se2S2
Space group P1 (No. 1), 10 atoms in the conventional cell
Cell: a = 3.321 Å, b = 3.322 Å, c = 33.325 Å, α = 87.36 °, β = 87.25 °, γ = 60.00 °
Mg ×1 at 0.2323 0.2297 0.2317; neighbours 1 S at 2.64 Å, 1 Se at 2.82 Å
Te ×1 at 0.8104 0.8024 0.5136; neighbours 3 W at 2.69 Å
Te ×1 at 0.7727 0.7688 0.6268; neighbours 3 W at 2.69 Å
Mo ×1 at 0.5994 0.6039 0.1071; neighbours 6 S at 2.43 Å
Mo ×1 at 0.8513 0.8596 0.3662; neighbours 6 Se at 2.53 Å
W ×1 at 0.1249 0.1189 0.5703; neighbours 6 Te at 2.69 Å, 6 W at 3.32 Å
Se ×1 at 0.1681 0.1782 0.4159; neighbours 3 Mo at 2.53 Å
Se ×1 at 0.2012 0.2077 0.3165; neighbours 3 Mo at 2.53 Å, 1 Mg at 2.82 Å
S ×1 at 0.2810 0.2838 0.0621; neighbours 3 Mo at 2.43 Å
S ×1 at 0.2510 0.2572 0.1523; neighbours 3 Mo at 2.44 Å, 1 Mg at 2.64 Å
Volume 317.9 Å³ per formula unit, formation energy -0.475 eV/atom

MgMo2WSe4S2
Space group Cm (No. 8), 20 atoms in the conventional cell
Cell: a = 5.606 Å, b = 3.234 Å, c = 33.260 Å, β = 94.04 °
Mg ×2 at 0.2920 0.5000 0.4472; neighbours 1 S at 2.67 Å
Mo ×2 at 0.1608 0.5000 0.1315; neighbours 6 Se at 2.51 Å
Mo ×2 at 0.4086 0.0000 0.3205; neighbours 6 S at 2.41 Å
W ×2 at 0.6696 0.0000 0.5920; neighbours 6 Se at 2.52 Å
Se ×2 at 0.3064 0.0000 0.0809; neighbours 3 Mo at 2.51 Å
Se ×2 at 0.3153 0.0000 0.5408; neighbours 3 W at 2.52 Å
Se ×2 at 0.3487 0.0000 0.1821; neighbours 3 Mo at 2.51 Å
Se ×2 at 0.3575 0.0000 0.6428; neighbours 3 W at 2.52 Å
S ×2 at 0.2612 0.5000 0.3669; neighbours 3 Mo at 2.42 Å, 1 Mg at 2.67 Å
S ×2 at 0.2226 0.5000 0.2744; neighbours 3 Mo at 2.41 Å
Volume 300.8 Å³ per formula unit, formation energy -0.652 eV/atom